Crystal structures (calculated, ±0.05 eV per atom)

Tb2Co2Al
Space group Immm (No. 71), 10 atoms in the conventional cell
Cell: a = 4.033 Å, b = 5.470 Å, c = 8.449 Å
Tb ×4 at 0.5000 0.5000 0.7959; neighbours 6 Co at 2.92 Å, 4 Al at 3.21–3.23 Å, 7 Tb at 3.45–4.03 Å
Al ×2 at 0.0000 0.5000 0.5000; neighbours 4 Co at 2.52 Å, 8 Tb at 3.21–3.23 Å
Co ×4 at 0.0000 0.2774 0.0000; neighbours 2 Co at 2.44–3.03 Å, 2 Al at 2.52 Å, 6 Tb at 2.92 Å
Volume 93.2 Å³ per formula unit, formation energy -1.83 eV per formula unit

---

Ni4La8Br7
Space group C2/m (No. 12), 38 atoms in the conventional cell
Cell: a = 29.358 Å, b = 3.999 Å, c = 8.659 Å, β = 95.40 °
La ×4 at 0.2877 0.5000 0.7693; neighbours 6 Br at 3.10–3.35 Å
La ×4 at 0.4865 0.5000 0.1930; neighbours 3 Br at 3.13–3.32 Å
La ×4 at 0.4014 0.0000 0.6475; neighbours 4 Br at 3.09–3.27 Å
La ×4 at 0.1285 0.5000 0.9356; neighbours 4 Br at 3.26 Å
Ni ×4 at 0.0416 0.5000 0.0517; neighbours 3 Ni at 2.52–2.67 Å
Ni ×4 at 0.0993 0.0000 0.1302; neighbours 2 Ni at 2.67 Å
Br ×4 at 0.2121 0.0000 0.8706; neighbours 5 La at 3.12–3.26 Å
Br ×4 at 0.1990 0.5000 0.4964; neighbours 4 La at 3.09–3.35 Å
Br ×2 at 0.5000 0.0000 0.5000; neighbours 6 La at 3.27–3.32 Å
Br ×4 at 0.3959 0.5000 0.3574; neighbours 5 La at 3.13–3.26 Å
Volume 506.1 Å³ per formula unit, formation energy -24.52 eV per formula unit

---

Ca3CoO6
Space group C2 (No. 5), 80 atoms in the conventional cell
Cell: a = 15.065 Å, b = 8.745 Å, c = 9.151 Å, β = 123.54 °
Ca ×4 at 0.8287 0.0524 0.5054; neighbours 8 O at 2.31–2.54 Å
Ca ×4 at 0.3201 0.0538 0.9954; neighbours 8 O at 2.30–2.51 Å
Ca ×4 at 0.7471 0.2238 0.7484; neighbours 8 O at 2.36–2.53 Å
Ca ×4 at 0.4252 0.1984 0.7525; neighbours 8 O at 2.33–2.49 Å
Ca ×4 at 0.9242 0.2020 0.2514; neighbours 8 O at 2.38–2.54 Å
Ca ×2 at 0.5000 0.0112 0.5000; neighbours 8 O at 2.35–2.46 Å
Ca ×2 at 0.0000 0.0286 0.0000; neighbours 8 O at 2.38–2.54 Å
Co ×4 at 0.1331 0.3755 0.3815; neighbours 6 O at 1.77–2.02 Å
Co ×4 at 0.3754 0.3706 0.1184; neighbours 6 O at 1.78–1.99 Å
O ×4 at 0.3310 0.9791 0.7644; neighbours 1 Co at 1.92 Å, 4 Ca at 2.30–2.53 Å
O ×4 at 0.3420 0.4706 0.2776; neighbours 1 Co at 1.99 Å, 4 Ca at 2.31–2.48 Å
O ×4 at 0.5830 0.1870 0.7322; neighbours 1 Co at 1.97 Å, 4 Ca at 2.35–2.49 Å
O ×4 at 0.0858 0.2146 0.2325; neighbours 1 Co at 1.81 Å, 4 Ca at 2.41–2.54 Å
O ×4 at 0.5165 0.9556 0.7777; neighbours 1 Co at 2.02 Å, 4 Ca at 2.34–2.47 Å
O ×4 at 0.5072 0.4458 0.2645; neighbours 1 Co at 1.80 Å, 4 Ca at 2.38–2.54 Å
O ×4 at 0.3374 0.0413 0.4879; neighbours 1 Co at 1.77 Å, 4 Ca at 2.40–2.54 Å
O ×4 at 0.3389 0.5539 0.9885; neighbours 1 Co at 1.89 Å, 4 Ca at 2.36–2.48 Å
O ×4 at 0.2673 0.2989 0.5149; neighbours 1 Co at 1.82 Å, 4 Ca at 2.33–2.54 Å
O ×4 at 0.7591 0.3073 0.0096; neighbours 1 Co at 1.78 Å, 4 Ca at 2.37–2.51 Å
O ×4 at 0.5889 0.7734 0.5107; neighbours 1 Co at 1.87 Å, 4 Ca at 2.35–2.45 Å
O ×4 at 0.5896 0.2763 0.0184; neighbours 1 Co at 1.80 Å, 4 Ca at 2.33–2.54 Å
Volume 125.6 Å³ per formula unit, formation energy -21.31 eV per formula unit

* * *

Crystal structures (±0.07 eV per atom)

Zn
Space group P1 (No. 1), 100 atoms in the conventional cell
Cell: a = 11.112 Å, b = 11.310 Å, c = 12.261 Å, α = 95.53 °, β = 94.60 °, γ = 93.35 °
Zn: neighbours 8 to 12 Zn at 2.49–3.05 Å
Volume 15.3 Å³ per formula unit, formation energy 0.05 eV per formula unit

La5BPb3
Space group P6_3/mcm (No. 193), 18 atoms in the conventional cell
Cell: a = 9.569 Å, c = 6.871 Å
La ×4 at 0.3333 0.6667 0.5000
La ×6 at 0.7694 0.0000 0.2500
B ×2 at 0.0000 0.0000 0.5000
Pb ×6 at 0.4022 0.0000 0.2500
Volume 272.4 Å³ per formula unit, formation energy -5.54 eV per formula unit
Same arrangement of atoms: Dy5BGe3, Cr5BSi3, Tb5Si3C, Nb5BGe3

TiNbRu2
Space group Fm-3m (No. 225), 16 atoms in the conventional cell
Cell: a = 6.215 Å
Ti ×4 at 0.5000 0.5000 0.0000
Nb ×4 at 0.0000 0.5000 0.0000
Ru ×8 at 0.2500 0.2500 0.2500
Volume 60.0 Å³ per formula unit, formation energy -1.95 eV per formula unit
Same arrangement of atoms: TaTc2Ga, YAg2Tl, CrCo2In, ScAu2Hg

U2Cr30P19
Space group P-6 (No. 174), 51 atoms in the conventional cell
Cell: a = 14.720 Å, c = 3.395 Å
U ×1 at 0.3333 0.6667 0.5000
U ×1 at 0.6667 0.3333 0.0000
Cr ×3 at 0.4908 0.6481 0.0000
Cr ×3 at 0.3925 0.1916 0.0000
Cr ×3 at 0.6081 0.8118 0.5000
Cr ×3 at 0.1799 0.1110 0.0000
Cr ×3 at 0.8571 0.9128 0.5000
Cr ×3 at 0.8429 0.4895 0.5000
Cr ×3 at 0.0651 0.5849 0.5000
Cr ×3 at 0.9353 0.4125 0.0000
Cr ×3 at 0.0234 0.2857 0.0000
Cr ×3 at 0.9782 0.7122 0.5000
P ×1 at 0.0000 0.0000 0.0000
P ×3 at 0.2719 0.0912 0.5000
P ×3 at 0.7332 0.9065 0.0000
P ×3 at 0.5059 0.1905 0.5000
P ×3 at 0.4935 0.8101 0.0000
P ×3 at 0.3623 0.9530 0.5000
P ×3 at 0.6334 0.0463 0.0000
Volume 637.1 Å³ per formula unit, formation energy -26.28 eV per formula unit